Li3MF6, M = V, Fe, Ni and Cu, space group Pna2_1 (No. 33) (computed, machine-learned potential, ±3 kJ/mol per atom)

Li3VF6: a 9.446 Å; b 8.452 Å; c 4.960 Å; volume per formula unit 99.0 Å³; M–F distance 1.90 Å; energy of formation -3094 kJ/mol. Li3FeF6: a 9.487 Å; b 8.393 Å; c 4.973 Å; volume per formula unit 99.0 Å³; M–F distance 1.90 Å; energy of formation -2867 kJ/mol. Li3NiF6: a 9.451 Å; b 8.329 Å; c 4.825 Å; volume per formula unit 95.0 Å³; M–F distance 1.80 Å; energy of formation -2563 kJ/mol. Li3CuF6: a 9.447 Å; b 8.247 Å; c 4.901 Å; volume per formula unit 95.5 Å³; M–F distance 1.85 Å; energy of formation -2433 kJ/mol.

* * *

Li3AF6, A = Al, Ga, In and Tl, space group Fm-3m (No. 225)

| compound | a (Å) | energy of formation (kJ/mol) |
| --- | --- | --- |
| Li3AlF6 | 7.359 | -3222 |
| Li3GaF6 | 7.533 | -2820 |
| Li3InF6 | 7.912 | -2643 |
| Li3TlF6 | 8.083 | -2271 |

* * *

Li3QAlO4, Q = Mn, Fe, Co and Ni, space group I4_1/a (No. 88) (±0.7 kcal/mol per atom)

| compound | a (Å) | c (Å) | volume per formula unit (Å³) | energy of formation (kcal/mol) |
| --- | --- | --- | --- | --- |
| Li3MnAlO4 | 10.735 | 13.109 | 94.4 | -512 |
| Li3FeAlO4 | 10.512 | 13.281 | 91.7 | -495 |
| Li3CoAlO4 | 10.518 | 13.230 | 91.5 | -478 |
| Li3NiAlO4 | 10.089 | 13.599 | 86.5 | -481 |

* * *

Li3ZN2, Z = Al, Ga and In, space group Ia-3 (No. 206) (±5 kJ/mol per atom)

| compound | a (Å) | volume per formula unit (Å³) | Z–N distance (Å) | energy of formation (kJ/mol) |
| --- | --- | --- | --- | --- |
| Li3AlN2 | 9.413 | 52.1 | 1.88 | -569 |
| Li3GaN2 | 9.548 | 54.4 | 1.95 | -378 |
| Li3InN2 | 10.054 | 63.5 | 2.16 | -240 |

* * *

Li3XS3, X = As, Sb and Bi, space group Pna2_1 (No. 33) (±0.03 eV/atom)

| compound | a (Å) | b (Å) | c (Å) | volume per formula unit (Å³) | X–S distance (Å) | energy of formation (eV/atom) |
| --- | --- | --- | --- | --- | --- | --- |
| Li3AsS3 | 7.965 | 6.602 | 9.761 | 128.3 | 2.24 | -1.086 |
| Li3SbS3 | 7.869 | 6.742 | 10.028 | 133.0 | 2.42 | -1.118 |
| Li3BiS3 | 7.673 | 6.777 | 10.220 | 132.9 | 2.53 | -1.078 |

* * *

Li3XO3, X = Mn, Fe, Co and Cu, space group P4_2/mnm (No. 136)

compound  a (Å)  c (Å)  volume per formula unit (Å³)  X–O distance (Å)  formation energy (eV/atom)
Li3MnO3   8.957  3.448  69.2                          1.84              -2.110
Li3FeO3   8.683  3.565  67.2                          1.80              -1.956
Li3CoO3   8.705  3.537  67.0                          1.80              -1.803
Li3CuO3   8.680  3.539  66.7                          1.81              -1.662